## Lowest-energy products of mixtures of solids, 0 K (computed)

GaBr3 + EuBr3: no products of lower energy found
La2S3 + Tc: no products of lower energy found
NH3 + AlN: no products of lower energy found
AcI3 + KI: no products of lower energy found

---

4 NbF5 + 5 Th -> 4 Nb + 5 ThF4   -33.71 ± 0.6 eV
Dy2Se3 + Sn: no products of lower energy found
Ce2Te3 + 9 Tl2Te -> 2 CeTl9Te6   -0.46 ± 1 eV

---

2 ZnF2 + Zr = 2 Zn + ZrF4   -3.87 ± 0.14 eV
AlCl3 + Ir: no products of lower energy found
CdCl2 + Re: no products of lower energy found
LuI3 + BI3: no products of lower energy found

---

12 ReSe2 + 5 Cs2Se → Cs2Se3 + 2 Cs4Re6Se13
Formation energies (kcal/mol): ReSe2 -30.99; Cs2Se -89.37; Cs2Se3 -117.13; Cs4Re6Se13 -406.18.
ΔE = 1×(-117.13) + 2×(-406.18) − 12×(-30.99) − 5×(-89.37) ≈ -111 ± 30 kcal/mol

In2S3 + 3 Mn → 2 In + 3 MnS
Formation energies (kcal/mol): In2S3 -85; Mn 0; In 0; MnS -52.
ΔE = 2×(0) + 3×(-52) − 1×(-85) − 3×(0) = -71 ± 6 kcal/mol

SrCl2 + 2 K → Sr + 2 KCl
Formation energies (kcal/mol): SrCl2 -200.2; K 0.0; Sr 0.0; KCl -104.4.
ΔE = 1×(0.0) + 2×(-104.4) − 1×(-200.2) − 2×(0.0) ≈ -9 ± 2 kcal/mol

TbBr3 + CdBr2: no products of lower energy found